# Isostructural KLTi4O12, L = La, Pr, Sm and Dy, Amm2 (No. 38) (computed, ±0.03 eV per atom)

compound   a (Å)  b (Å)  c (Å)  L–O distance (Å)  formation energy (eV per formula unit)
KLaTi4O12  7.870  7.884  7.519  2.60              -47.19
KPrTi4O12  7.702  7.727  7.604  2.39              -47.11
KSmTi4O12  7.725  7.861  7.530  2.47              -46.91
KDyTi4O12  7.648  7.860  7.538  2.36              -46.79

# Crystal structures of KTi16O32 (±8 kcal/mol)

a) P1, 605.7 Å³ per formula unit, energy above the lowest 27.9 kcal/mol
   K: 12 O at 2.95–3.43 Å
   Ti: 6 O at 1.85–2.11 Å, 0 to 1 Ti at 2.89 Å
   O: 3 Ti at 1.85–2.11 Å, 0 to 1 K at 2.95–3.43 Å

b) P-1, 558.1 Å³ per formula unit, energy above the lowest 0.0 kcal/mol
   K: 12 O at 2.59–3.02 Å
   Ti: 6 O at 1.74–2.34 Å
   O: 2 to 4 Ti at 1.74–2.34 Å, 0 to 1 K at 2.59–3.02 Å

# Crystal structures of K2TiSi6O15 (±4 kcal/mol)

A) Cc, 324.7 Å³ per formula unit, energy above the lowest 2.2 kcal/mol
   K: 7 to 10 O at 2.69–3.48 Å
   Ti: 6 O at 1.92–1.96 Å
   Si: 4 O at 1.58–1.65 Å
   O: 1 to 2 Si at 1.58–1.65 Å, 0 to 1 Ti at 1.92–1.96 Å, 0 to 2 K at 2.69–3.48 Å

B) P2_1, 321.3 Å³ per formula unit, energy above the lowest 0.5 kcal/mol
   K: 9 O at 2.65–3.39 Å
   Ti: 6 O at 1.90–1.98 Å
   Si: 4 O at 1.58–1.64 Å
   O: 1 to 2 Si at 1.58–1.64 Å, 0 to 2 K at 2.65–3.39 Å, 0 to 1 Ti at 1.90–1.98 Å

C) P-1, 313.8 Å³ per formula unit, energy above the lowest 0.0 kcal/mol
   K: 11 O at 2.78–3.53 Å
   Ti: 6 O at 1.93–1.97 Å
   Si: 4 O at 1.58–1.64 Å
   O: 1 to 2 Si at 1.58–1.64 Å, 1 to 2 K at 2.78–3.53 Å, 0 to 1 Ti at 1.93–1.97 Å

# Crystal structures of K4TiO4 (±1.4 kcal/mol)

a) P2_1/c, 169.3 Å³ per formula unit, energy above the lowest 1.9 kcal/mol; a = 10.451 Å, b = 6.559 Å, c = 10.635 Å, β = 111.7 °
   K: 5 to 6 O at 2.57–3.52 Å
   Ti: 4 O at 1.81–1.84 Å
   O: 1 Ti at 1.81–1.84 Å, 5 to 6 K at 2.57–3.52 Å

b) Cmcm, 167.2 Å³ per formula unit, energy above the lowest 17.0 kcal/mol; a = 9.643 Å, b = 9.833 Å, c = 7.055 Å
   K: 4 O at 2.57–2.80 Å
   Ti: 4 O at 1.83–1.85 Å
   O: 1 Ti at 1.83–1.85 Å, 4 K at 2.57–2.80 Å

c) P-1, 167.9 Å³ per formula unit, energy above the lowest 0.0 kcal/mol; a = 6.339 Å, b = 6.397 Å, c = 9.465 Å, α = 72.3 °, β = 80.0 °, γ = 66.9 °
   K: 4 to 6 O at 2.59–3.27 Å
   Ti: 4 O at 1.83 Å
   O: 1 Ti at 1.83 Å, 5 K at 2.59–3.27 Å

# Crystal structures of KMg6TiO8 (±2 kcal/mol)

a) Pmm2, 166.9 Å³ per formula unit, relative energy 0.3 kcal/mol
   K: 6 O at 2.19–2.39 Å
   Mg: 6 O at 1.94–2.37 Å
   Ti: 6 O at 1.80–2.70 Å
   O: 0 to 2 Ti at 1.80–2.70 Å, 2 to 6 Mg at 1.94–2.37 Å, 0 to 2 K at 2.19–2.39 Å

b) P4/mmm, 166.6 Å³ per formula unit, relative energy 0.0 kcal/mol
   K: 6 O at 2.21–2.38 Å
   Mg: 6 O at 2.06–2.23 Å
   Ti: 6 O at 1.89–2.21 Å
   O: 0 to 2 Ti at 1.89–2.21 Å, 4 to 6 Mg at 2.06–2.23 Å, 0 to 2 K at 2.21–2.38 Å

# Relaxed crystal structure (±0.7 kcal/mol per atom)

### K2TiCPO7
Space group P2_1/m (No. 11), 24 atoms in the conventional cell
Cell: a = 5.568 Å, b = 6.751 Å, c = 9.626 Å, β = 91.16 °
K ×4; neighbours 7 O at 2.53–3.26 Å
Ti ×2; neighbours 6 O at 1.97–2.12 Å
P ×2; neighbours 4 O at 1.53–1.55 Å
C ×2; neighbours 3 O at 1.24–1.31 Å
O ×2; neighbours 1 C at 1.24 Å, 2 K at 2.57 Å
O ×2; neighbours 1 C at 1.30 Å, 1 Ti at 2.12 Å, 2 K at 2.59 Å
O ×2; neighbours 1 C at 1.31 Å, 1 Ti at 2.05 Å, 2 K at 2.53 Å
O ×4; neighbours 1 P at 1.53 Å, 1 Ti at 2.12 Å, 2 K at 2.84–3.26 Å
O ×2; neighbours 1 P at 1.55 Å, 1 Ti at 1.97 Å, 2 K at 2.76 Å
O ×2; neighbours 1 P at 1.55 Å, 1 Ti at 2.00 Å, 2 K at 3.10 Å
Volume 180.9 Å³ per formula unit, formation energy -674 kcal/mol

# Crystal structures of K3Ti (±3 kJ/mol)

1) P6_3/mmc, 206.3 Å³ per formula unit, relative energy 1.6 kJ/mol
   K: 8 K at 3.98–4.41 Å, 4 Ti at 4.09–4.20 Å
   Ti: 12 K at 4.09–4.20 Å

2) I4/mmm, 207.7 Å³ per formula unit, relative energy 0.0 kJ/mol
   K: 8 K at 4.14–4.29 Å, 4 Ti at 4.14 Å
   K: 8 K at 4.14 Å, 4 Ti at 4.29 Å
   Ti: 12 K at 4.14–4.29 Å

# Crystal structures of KTiS2

a) R-3m, 81.7 Å³ per formula unit, relative energy 0.0 kJ/mol; a = 3.612 Å, c = 21.687 Å
   K (0.000, 0.000, 0.500): 6 S at 3.05 Å
   Ti (0.667, 0.333, 0.333): 6 S at 2.50 Å
   S (0.333, 0.667, 0.397): 3 Ti at 2.50 Å, 3 K at 3.05 Å
b) R3m, 81.9 Å³ per formula unit, relative energy 5.5 kJ/mol; a = 3.596 Å, c = 21.953 Å
   K (0.000, 0.000, 0.182): 6 S at 3.04–3.10 Å
   Ti (0.000, 0.000, 0.013): 6 S at 2.50 Å
   S (0.333, 0.667, 0.283): 3 Ti at 2.50 Å, 3 K at 3.04 Å
   S (0.333, 0.667, 0.077): 3 Ti at 2.51 Å, 3 K at 3.10 Å

# Crystal structures of KMg6Ti (±1.2 kcal/mol)

a) P-6m2, 194.1 Å³ per formula unit, relative energy 2.2 kcal/mol; a = 6.584 Å, c = 5.170 Å
   K (0.333, 0.667, 0.500): 12 Mg at 3.27–3.29 Å
   Mg (0.509, 0.018, 0.000): 8 Mg at 3.11–3.47 Å, 2 K at 3.27 Å, 2 Ti at 3.29 Å
   Mg (0.842, 0.684, 0.500): 8 Mg at 3.12–3.46 Å, 2 Ti at 3.15 Å, 2 K at 3.29 Å
   Ti (0.000, 0.000, 0.000): 12 Mg at 3.15–3.29 Å
b) P4/mmm, 200.7 Å³ per formula unit, relative energy 0.0 kcal/mol; a = 6.755 Å, c = 4.400 Å
   K (0.000, 0.000, 0.500): 12 Mg at 3.38–3.46 Å, 2 K at 4.40 Å
   Mg (0.500, 0.000, 0.500): 8 Mg at 3.26 Å, 2 Ti at 3.38 Å, 2 K at 3.38 Å
   Mg (0.279, 0.721, 0.000): 6 Mg at 2.98–3.26 Å, 2 Ti at 3.05 Å, 2 K at 3.46 Å
   Ti (0.500, 0.500, 0.500): 12 Mg at 3.05–3.38 Å

# Crystal structures of KNaTiH2O3F4 (±1.9 kcal/mol)

A) P2_1/c, 153.3 Å³ per formula unit, energy above the lowest 0.0 kcal/mol
   K: 4 F at 2.60–3.42 Å, 5 O at 2.68–3.53 Å
   Na: 5 F at 2.24–2.38 Å, 1 O at 2.64 Å
   Ti: 2 O at 1.86 Å, 5 F at 1.86–2.10 Å
   H: 1 O at 0.97 Å
   O: 0 to 1 O at 1.45 Å, 0 to 1 Ti at 1.86 Å, 1 to 2 K at 2.68–3.53 Å, 0 to 2 H at 0.97 Å, 0 to 1 Na at 2.64 Å
   F: 1 to 2 Ti at 1.86–2.10 Å, 1 to 2 Na at 2.24–2.38 Å, 0 to 2 K at 2.60–3.42 Å
B) P2_1/c, 167.6 Å³ per formula unit, energy above the lowest 57.7 kcal/mol
   K: 3 F at 2.60–3.03 Å, 6 O at 2.82–3.46 Å
   Na: 6 F at 2.32–2.49 Å, 2 H at 2.33 Å
   Ti: 1 O at 1.68 Å, 5 F at 1.88–2.23 Å
   H: 0 to 1 O at 1.05 Å, 0 to 1 H at 0.74 Å, 0 to 2 Na at 2.33 Å
   O: 0 to 1 H at 1.05 Å, 0 to 1 O at 1.33 Å, 2 K at 2.82–3.46 Å, 0 to 1 Ti at 1.68 Å
   F: 1 to 2 Ti at 1.88–2.23 Å, 1 to 2 Na at 2.32–2.49 Å, 0 to 1 K at 2.60–3.03 Å